Relaxed crystal structure (calculated, ±0.05 eV/atom)

Ag4MnH6P6O18
Space group P1 (No. 1), 35 atoms in the conventional cell
Cell: a = 6.894 Å, b = 6.901 Å, c = 10.372 Å, α = 75.44 °, β = 75.77 °, γ = 68.76 °
Mn ×1 at 0.9820 0.9895 0.0009
Ag ×1 at 0.2882 0.2907 0.7562
Ag ×1 at 0.6682 0.6942 0.2376
Ag ×1 at 0.2181 0.7509 0.5003
Ag ×1 at 0.7449 0.2314 0.4973
P ×1 at 0.7134 0.7243 0.5563
P ×1 at 0.2489 0.2561 0.4447
P ×1 at 0.7539 0.3858 0.7846
P ×1 at 0.2102 0.5891 0.2132
P ×1 at 0.3842 0.7453 0.7883
P ×1 at 0.5761 0.2301 0.2120
H ×1 at 0.8627 0.7861 0.8977
H ×1 at 0.0389 0.1627 0.1516
H ×1 at 0.1342 0.0651 0.1552
H ×1 at 0.7934 0.8941 0.8705
H ×1 at 0.3898 0.1509 0.9610
H ×1 at 0.3306 0.2605 0.9744
O ×1 at 0.6822 0.0653 0.1249
O ×1 at 0.2806 0.9039 0.8798
O ×1 at 0.5250 0.8498 0.6626
O ×1 at 0.4370 0.1280 0.3396
O ×1 at 0.8479 0.5341 0.6588
O ×1 at 0.1153 0.4458 0.3417
O ×1 at 0.2506 0.6578 0.7435
O ×1 at 0.7063 0.3258 0.2533
O ×1 at 0.8443 0.8601 0.4852
O ×1 at 0.1178 0.1211 0.5167
O ×1 at 0.6715 0.2474 0.7406
O ×1 at 0.3010 0.7251 0.2527
O ×1 at 0.0423 0.6905 0.1269
O ×1 at 0.9182 0.2855 0.8738
O ×1 at 0.5657 0.5595 0.8600
O ×1 at 0.3933 0.4110 0.1389
O ×1 at 0.6222 0.6342 0.4786
O ×1 at 0.3411 0.3479 0.5207
Volume 438.6 Å³ per formula unit, formation energy -1.648 eV/atom